# Crystal structures (calculated, from a machine-learned potential, ±0.03 eV/atom)

KNa2RhF6
Space group Fm-3m (No. 225), 40 atoms in the conventional cell
Cell: a = 8.709 Å
K ×4; neighbours 6 F at 2.40 Å
Na ×8
Rh ×4; neighbours 6 F at 1.95 Å
F ×24; neighbours 1 Rh at 1.95 Å, 1 K at 2.40 Å
Volume 165.2 Å³ per formula unit, formation energy -2.342 eV/atom

SnP2O9
Space group C2/c (No. 15), 48 atoms in the conventional cell
Cell: a = 8.637 Å, b = 4.985 Å, c = 14.584 Å, β = 94.31 °
Sn ×4; neighbours 6 O at 2.01 Å
P ×8; neighbours 4 O at 1.51–1.62 Å
O ×8; neighbours 1 P at 1.51 Å, 1 Sn at 2.01 Å
O ×8; neighbours 1 P at 1.51 Å, 1 Sn at 2.01 Å
O ×8; neighbours 1 O at 1.44 Å, 1 P at 1.62 Å
O ×8; neighbours 1 P at 1.51 Å, 1 Sn at 2.02 Å
O ×4; neighbours 2 O at 1.44 Å
Volume 156.6 Å³ per formula unit, formation energy -1.832 eV/atom

K2PdN4O12
Space group P2_1/c (No. 14), 76 atoms in the conventional cell
Cell: a = 7.859 Å, b = 15.249 Å, c = 9.392 Å, β = 91.01 °
K ×4; neighbours 10 O at 2.70–3.22 Å
K ×4; neighbours 10 O at 2.80–3.05 Å
Pd ×4; neighbours 4 O at 1.99–2.01 Å
N ×4; neighbours 3 O at 1.22–1.30 Å
N ×4; neighbours 3 O at 1.23–1.31 Å
N ×4; neighbours 3 O at 1.23–1.31 Å
N ×4; neighbours 3 O at 1.22–1.30 Å
O ×4; neighbours 1 N at 1.23 Å, 2 K at 2.80–2.87 Å
O ×4; neighbours 1 N at 1.23 Å, 2 K at 2.91–3.05 Å
O ×4; neighbours 1 N at 1.23 Å, 2 K at 2.81–2.91 Å
O ×4; neighbours 1 N at 1.22 Å, 2 K at 2.83–3.22 Å
O ×4; neighbours 1 N at 1.23 Å, 2 K at 2.85–3.04 Å
O ×4; neighbours 1 N at 1.31 Å, 1 Pd at 1.99 Å, 1 K at 2.74 Å
O ×4; neighbours 1 N at 1.31 Å, 1 Pd at 2.01 Å, 1 K at 2.82 Å
O ×4; neighbours 1 N at 1.23 Å, 2 K at 2.89–2.92 Å
O ×4; neighbours 1 N at 1.23 Å, 2 K at 2.74–2.85 Å
O ×4; neighbours 1 N at 1.30 Å, 1 Pd at 1.99 Å, 1 K at 2.70 Å
O ×4; neighbours 1 N at 1.30 Å, 1 Pd at 2.00 Å, 1 K at 2.80 Å
O ×4; neighbours 1 N at 1.22 Å, 2 K at 2.83–3.08 Å
Volume 281.3 Å³ per formula unit, formation energy -0.696 eV/atom

BaPO4
Space group Pna2_1 (No. 33), 72 atoms in the conventional cell
Cell: a = 13.714 Å, b = 5.443 Å, c = 14.992 Å
Ba ×4; neighbours 12 O at 2.71–3.55 Å
Ba ×4; neighbours 11 O at 2.73–3.48 Å
Ba ×4; neighbours 11 O at 2.72–3.33 Å
P ×4; neighbours 4 O at 1.50–1.57 Å
P ×4; neighbours 4 O at 1.50–1.57 Å
P ×4; neighbours 4 O at 1.50–1.57 Å
O ×4; neighbours 1 P at 1.50 Å, 2 Ba at 2.71–2.82 Å
O ×4; neighbours 1 P at 1.57 Å, 3 Ba at 2.86–3.33 Å
O ×4; neighbours 1 P at 1.56 Å, 3 Ba at 2.81–3.23 Å
O ×4; neighbours 1 P at 1.51 Å, 3 Ba at 2.82–2.99 Å
O ×4; neighbours 1 P at 1.56 Å, 3 Ba at 2.78–3.17 Å
O ×4; neighbours 1 P at 1.51 Å, 3 Ba at 2.83–3.00 Å
O ×4; neighbours 1 P at 1.50 Å, 3 Ba at 2.72–3.55 Å
O ×4; neighbours 1 P at 1.57 Å, 3 Ba at 2.84–3.48 Å
O ×4; neighbours 1 P at 1.50 Å, 2 Ba at 2.73–2.81 Å
O ×4; neighbours 1 P at 1.57 Å, 3 Ba at 2.86–3.52 Å
O ×4; neighbours 1 P at 1.56 Å, 3 Ba at 2.72–3.47 Å
O ×4; neighbours 1 P at 1.51 Å, 3 Ba at 2.85–3.06 Å
Volume 93.3 Å³ per formula unit, formation energy -2.606 eV/atom

AsS2
Space group P2_1 (No. 4), 24 atoms in the conventional cell
Cell: a = 7.044 Å, b = 9.915 Å, c = 7.902 Å, β = 106.50 °
As ×2; neighbours 3 S at 2.24–2.31 Å
As ×2; neighbours 3 S at 2.26–2.32 Å
As ×2; neighbours 3 S at 2.26–2.30 Å
As ×2; neighbours 3 S at 2.24–2.32 Å
S ×2; neighbours 1 S at 2.06 Å, 1 As at 2.31 Å
S ×2; neighbours 1 S at 2.06 Å, 1 As at 2.32 Å
S ×2; neighbours 1 S at 2.06 Å, 1 As at 2.30 Å
S ×2; neighbours 1 S at 2.06 Å, 1 As at 2.31 Å
S ×2; neighbours 2 As at 2.26–2.32 Å
S ×2; neighbours 2 As at 2.24–2.29 Å
S ×2; neighbours 2 As at 2.24–2.30 Å
S ×2; neighbours 2 As at 2.26–2.30 Å
Volume 66.1 Å³ per formula unit, formation energy -0.138 eV/atom

K2S2O7
Space group C2/c (No. 15), 44 atoms in the conventional cell
Cell: a = 12.180 Å, b = 7.229 Å, c = 7.217 Å, β = 93.81 °
K ×8; neighbours 9 O at 2.69–3.26 Å
S ×8; neighbours 4 O at 1.44–1.63 Å
O ×8; neighbours 1 S at 1.44 Å, 3 K at 2.79–3.26 Å
O ×8; neighbours 1 S at 1.45 Å, 3 K at 2.69–2.77 Å
O ×8; neighbours 1 S at 1.44 Å, 3 K at 2.74–3.04 Å
O ×4; neighbours 2 S at 1.63 Å
Volume 158.5 Å³ per formula unit, formation energy -1.909 eV/atom